Crystal structures (calculated, from a machine-learned potential, ±0.7 kcal/mol per atom)

Ca8Mn4Al4O21
Space group P1 (No. 1), 37 atoms in the conventional cell
Cell: a = 7.165 Å, b = 7.169 Å, c = 8.295 Å, α = 89.69 °, β = 89.63 °, γ = 89.55 °
Ca ×1; neighbours 8 O at 2.30–2.76 Å
Ca ×1; neighbours 8 O at 2.24–2.93 Å
Ca ×1; neighbours 8 O at 2.28–2.92 Å
Ca ×1; neighbours 9 O at 2.23–3.14 Å
Ca ×1; neighbours 8 O at 2.31–2.98 Å
Ca ×1; neighbours 8 O at 2.30–2.82 Å
Ca ×1; neighbours 8 O at 2.27–2.88 Å
Ca ×1; neighbours 9 O at 2.26–3.00 Å
Mn ×1; neighbours 6 O at 1.80–2.09 Å
Mn ×1; neighbours 6 O at 1.80–2.66 Å
Mn ×1; neighbours 5 O at 1.78–2.15 Å
Mn ×1; neighbours 6 O at 1.79–2.06 Å
Al ×1; neighbours 4 O at 1.74–1.82 Å
Al ×1; neighbours 4 O at 1.75–1.78 Å
Al ×1; neighbours 5 O at 1.79–1.89 Å
Al ×1; neighbours 5 O at 1.80–1.92 Å
O ×1; neighbours 2 Mn at 1.97 Å, 4 Ca at 2.43–2.70 Å
O ×1; neighbours 2 Mn at 1.80–2.66 Å, 4 Ca at 2.45–2.83 Å
O ×1; neighbours 2 Mn at 1.97–2.00 Å, 4 Ca at 2.43–2.92 Å
O ×1; neighbours 1 Mn at 1.79 Å, 4 Ca at 2.44–2.93 Å
O ×1; neighbours 2 Al at 1.83–1.85 Å, 4 Ca at 2.25–2.82 Å
O ×1; neighbours 1 Al at 1.74 Å, 1 Mn at 2.07 Å, 2 Ca at 2.23 Å
O ×1; neighbours 1 Al at 1.78 Å, 1 Mn at 2.03 Å, 2 Ca at 2.29 Å
O ×1; neighbours 1 Al at 1.83 Å, 1 Mn at 1.94 Å, 3 Ca at 2.29–3.14 Å
O ×1; neighbours 1 Al at 1.81 Å, 1 Mn at 1.84 Å, 4 Ca at 2.47–2.84 Å
O ×1; neighbours 1 Al at 1.75 Å, 1 Mn at 2.15 Å, 3 Ca at 2.29–2.88 Å
O ×1; neighbours 1 Al at 1.78 Å, 1 Mn at 1.99 Å, 2 Ca at 2.31 Å
O ×1; neighbours 1 Al at 1.84 Å, 1 Mn at 1.97 Å, 3 Ca at 2.34–2.78 Å
O ×1; neighbours 1 Al at 1.80 Å, 1 Mn at 1.80 Å, 3 Ca at 2.35–2.91 Å
O ×1; neighbours 1 Al at 1.78 Å, 1 Mn at 1.96 Å, 2 Ca at 2.31–2.35 Å
O ×1; neighbours 1 Al at 1.76 Å, 1 Mn at 2.20 Å, 4 Ca at 2.33–2.98 Å
O ×1; neighbours 1 Al at 1.82 Å, 1 Mn at 2.09 Å, 4 Ca at 2.35–3.00 Å
O ×1; neighbours 1 Al at 1.75 Å, 1 Mn at 2.03 Å, 2 Ca at 2.24–2.26 Å
O ×1; neighbours 1 Mn at 1.78 Å, 1 Al at 1.79 Å, 2 Ca at 2.30–2.33 Å
O ×1; neighbours 1 Al at 1.92 Å, 1 Mn at 2.06 Å, 4 Ca at 2.40–2.60 Å
O ×1; neighbours 1 Al at 1.89 Å, 1 Mn at 1.90 Å, 4 Ca at 2.44–2.63 Å
O ×1; neighbours 1 Al at 1.83 Å, 1 Mn at 1.90 Å, 2 Ca at 2.27 Å
Volume 426.0 Å³ per formula unit, formation energy −2466 kcal/mol

Ca4Mn3AlO11
Space group P4/mmm (No. 123), 19 atoms in the conventional cell
Cell: a = 7.518 Å, c = 3.693 Å
Ca ×4; neighbours 11 O at 2.49–2.73 Å
Mn ×2; neighbours 6 O at 1.85–1.96 Å
Mn ×1; neighbours 6 O at 1.85–1.88 Å
Al ×1; neighbours 4 O at 1.80 Å
O ×2; neighbours 2 Mn at 1.85 Å, 4 Ca at 2.66 Å
O ×1; neighbours 2 Mn at 1.85 Å, 4 Ca at 2.49 Å
O ×4; neighbours 1 Al at 1.80 Å, 1 Mn at 1.96 Å, 4 Ca at 2.73 Å
O ×4; neighbours 2 Mn at 1.88 Å, 4 Ca at 2.55 Å
Volume 208.7 Å³ per formula unit, formation energy −1151 kcal/mol

Ca8Mn6Al2O23
Space group P4/mmm (No. 123), 39 atoms in the conventional cell
Cell: a = 7.410 Å, c = 7.462 Å
Ca ×4; neighbours 11 O at 2.53–2.62 Å
Ca ×4; neighbours 12 O at 2.58–2.78 Å
Mn ×4; neighbours 6 O at 1.83–1.91 Å
Mn ×2; neighbours 6 O at 1.85–1.87 Å
Al ×2; neighbours 5 O at 1.71–1.84 Å
O ×1; neighbours 2 Al at 1.71 Å, 4 Ca at 2.66 Å
O ×2; neighbours 2 Mn at 1.83 Å, 4 Ca at 2.62 Å
O ×2; neighbours 2 Mn at 1.91 Å, 4 Ca at 2.62 Å
O ×1; neighbours 2 Mn at 1.87 Å, 4 Ca at 2.57 Å
O ×1; neighbours 2 Mn at 1.86 Å, 4 Ca at 2.58 Å
O ×8; neighbours 1 Al at 1.84 Å, 1 Mn at 1.90 Å, 4 Ca at 2.53–2.78 Å
O ×8; neighbours 2 Mn at 1.85 Å, 4 Ca at 2.59–2.62 Å
Volume 409.7 Å³ per formula unit, formation energy −2405 kcal/mol

Ca4Mn2Al2O11
Space group P4/mmm (No. 123), 19 atoms in the conventional cell
Cell: a = 5.220 Å, c = 7.453 Å
Ca ×2; neighbours 10 O at 2.52–2.61 Å
Ca ×2; neighbours 12 O at 2.61–2.73 Å
Mn ×2; neighbours 6 O at 1.79–1.94 Å
Al ×2; neighbours 5 O at 1.71–1.83 Å
O ×1; neighbours 2 Al at 1.71 Å, 4 Ca at 2.61 Å
O ×1; neighbours 2 Mn at 1.79 Å, 4 Ca at 2.61 Å
O ×1; neighbours 2 Mn at 1.94 Å, 4 Ca at 2.61 Å
O ×8; neighbours 1 Al at 1.83 Å, 1 Mn at 1.89 Å, 4 Ca at 2.52–2.73 Å
Volume 203.1 Å³ per formula unit, formation energy −1258 kcal/mol

SrCa7Mn6Al2O23
Space group Pm (No. 6), 39 atoms in the conventional cell
Cell: a = 7.407 Å, b = 7.491 Å, c = 7.419 Å, β = 90.12 °
Sr ×1; neighbours 11 O at 2.42–3.01 Å
Ca ×1; neighbours 12 O at 2.30–3.04 Å
Ca ×1; neighbours 11 O at 2.30–3.06 Å
Ca ×1; neighbours 12 O at 2.34–2.99 Å
Ca ×1; neighbours 11 O at 2.30–3.06 Å
Ca ×1; neighbours 12 O at 2.34–3.13 Å
Ca ×1; neighbours 11 O at 2.30–3.07 Å
Ca ×1; neighbours 10 O at 2.32–2.97 Å
Mn ×2; neighbours 6 O at 1.88–1.94 Å
Mn ×2; neighbours 6 O at 1.89–1.93 Å
Mn ×2; neighbours 6 O at 1.88–1.91 Å
Al ×2; neighbours 5 O at 1.71–1.89 Å
O ×1; neighbours 2 Al at 1.71 Å, 4 Ca at 2.32–2.97 Å
O ×1; neighbours 2 Mn at 1.88 Å, 3 Ca at 2.34–2.89 Å, 1 Sr at 2.82 Å
O ×1; neighbours 2 Mn at 1.92 Å, 4 Ca at 2.36–2.97 Å
O ×1; neighbours 2 Mn at 1.90 Å, 3 Ca at 2.30–2.98 Å, 1 Sr at 2.54 Å
O ×1; neighbours 2 Mn at 1.93 Å, 4 Ca at 2.34–2.99 Å
O ×1; neighbours 2 Mn at 1.91 Å, 3 Ca at 2.30–2.74 Å, 1 Sr at 3.01 Å
O ×1; neighbours 2 Mn at 1.90 Å, 4 Ca at 2.30–2.90 Å
O ×2; neighbours 1 Al at 1.89 Å, 1 Mn at 1.91 Å, 3 Ca at 2.39–3.06 Å, 1 Sr at 2.58 Å
O ×2; neighbours 2 Mn at 1.88 Å, 1 Sr at 2.42 Å, 3 Ca at 2.47–2.99 Å
O ×2; neighbours 1 Al at 1.85 Å, 1 Mn at 1.91 Å, 4 Ca at 2.31–3.13 Å
O ×2; neighbours 2 Mn at 1.88 Å, 4 Ca at 2.34–3.06 Å
O ×2; neighbours 1 Al at 1.86 Å, 1 Mn at 1.94 Å, 3 Ca at 2.49–2.71 Å, 1 Sr at 2.82 Å
O ×2; neighbours 1 Al at 1.86 Å, 1 Mn at 1.91 Å, 3 Ca at 2.35–2.66 Å
O ×2; neighbours 2 Mn at 1.88 Å, 3 Ca at 2.30–3.04 Å, 1 Sr at 2.64 Å
O ×2; neighbours 2 Mn at 1.89 Å, 4 Ca at 2.34–3.07 Å
Volume 411.6 Å³ per formula unit, formation energy −2434 kcal/mol

Sr2Ca14Mn14Al2O47
Space group P1 (No. 1), 158 atoms in the conventional cell
Cell: a = 10.551 Å, b = 10.551 Å, c = 14.842 Å, α = 90.01 °, β = 90.01 °, γ = 90.34 °
Sr: neighbours 10 to 12 O at 2.39–3.05 Å
Ca: neighbours 10 to 12 O at 2.27–3.15 Å
Mn: neighbours 6 O at 1.84–1.95 Å
Al: neighbours 5 O at 1.74–1.89 Å
O: neighbours 1 to 2 Mn at 1.84–1.95 Å, 1 to 4 Ca at 2.27–3.15 Å, 0 to 3 Sr at 2.39–3.05 Å, 0 to 1 Al at 1.74–1.89 Å
Volume 826.1 Å³ per formula unit, formation energy −4770 kcal/mol

* * *

Polymorphs of Ca2Al2Si3O12 (±3 kcal/mol)

a) Pma2, 231.5 Å³ per formula unit, energy above the lowest 0.0 kcal/mol; a = 18.578 Å, b = 5.410 Å, c = 4.606 Å
   Ca: 7 O at 2.33–2.74 Å
   Al: 4 to 6 O at 1.73–1.92 Å
   Si: 4 O at 1.60–1.67 Å
   O: 0 to 2 Si at 1.60–1.67 Å, 0 to 1 Al at 1.73–1.92 Å, 1 to 2 Ca at 2.33–2.74 Å

b) P2/c, 231.5 Å³ per formula unit, energy above the lowest 0.0 kcal/mol; a = 5.404 Å, b = 4.612 Å, c = 19.268 Å, β = 105.4 °
   Ca: 7 O at 2.33–2.75 Å
   Al: 4 to 6 O at 1.73–1.91 Å
   Si: 4 O at 1.60–1.67 Å
   O: 0 to 2 Si at 1.60–1.67 Å, 1 to 2 Ca at 2.33–2.75 Å, 0 to 1 Al at 1.73–1.91 Å

* * *

Polymorphs of Ca2Al4Si8O33 (±7 kcal/mol)

a) P1, 682.7 Å³ per formula unit, energy above the lowest 0.0 kcal/mol
   Ca: 6 O at 2.27–2.95 Å
   Al: 4 O at 1.71–1.79 Å
   Si: 4 O at 1.58–1.64 Å
   O: 0 to 2 Si at 1.58–1.64 Å, 0 to 1 Al at 1.71–1.79 Å, 0 to 1 Ca at 2.27–2.95 Å, 0 to 2 O at 1.20–1.29 Å
b) P1, 677.9 Å³ per formula unit, energy above the lowest 29.1 kcal/mol
   Ca: 7 O at 2.27–3.04 Å
   Al: 4 O at 1.71–1.79 Å
   Si: 4 O at 1.58–1.64 Å
   O: 0 to 2 Si at 1.58–1.64 Å, 0 to 1 Al at 1.71–1.79 Å, 0 to 1 Ca at 2.27–3.04 Å, 0 to 1 O at 1.20 Å
c) P1, 673.2 Å³ per formula unit, energy above the lowest 116.4 kcal/mol
   Ca: 6 O at 2.28–2.92 Å
   Al: 4 O at 1.71–1.79 Å
   Si: 4 O at 1.58–1.64 Å
   O: 0 to 2 Si at 1.58–1.64 Å, 0 to 1 Al at 1.71–1.79 Å, 0 to 1 Ca at 2.28–2.92 Å, 0 to 2 O at 1.20–1.47 Å
d) Cm, 668.3 Å³ per formula unit, energy above the lowest 200.9 kcal/mol
   Ca: 7 O at 2.29–3.08 Å
   Al: 4 O at 1.71–1.79 Å
   Si: 4 O at 1.58–1.64 Å
   O: 0 to 2 Si at 1.58–1.64 Å, 0 to 1 Al at 1.71–1.79 Å, 0 to 1 Ca at 2.29–3.08 Å, 0 to 2 O at 1.27–1.48 Å

* * *

Crystal structure (±0.03 eV per atom)

### Ca16Mn14Al2O45
Space group P1 (No. 1), 154 atoms in the conventional cell
Cell: a = 10.565 Å, b = 10.594 Å, c = 14.892 Å, α = 90.06 °, β = 90.04 °, γ = 90.51 °
Ca: neighbours 9 to 12 O at 2.24–3.15 Å
Mn: neighbours 4 to 6 O at 1.82–2.04 Å
Al: neighbours 5 O at 1.75–2.03 Å
O: neighbours 1 to 2 Mn at 1.82–2.04 Å, 2 to 4 Ca at 2.24–3.15 Å, 0 to 1 Al at 1.75–2.03 Å
Volume 833.4 Å³ per formula unit, formation energy -202.72 eV per formula unit

* * *

Polymorphs of CaMnAl4H5SiP3O20 (±7 meV/atom)

a) P1, 437.0 Å³ per formula unit, relative energy 788 meV/atom; a = 7.429 Å, b = 11.730 Å, c = 11.758 Å, α = 63.8 °, β = 74.9 °, γ = 74.7 °
   Ca: 8 O at 2.24–3.12 Å
   Mn: 1 H at 1.57 Å, 4 O at 1.91–2.38 Å
   Al: 2 to 5 O at 1.71–2.02 Å, 0 to 2 H at 1.56–1.73 Å
   Si: 1 H at 1.46 Å, 3 O at 1.62–1.65 Å
   P: 3 to 4 O at 1.50–1.60 Å, 0 to 1 P at 2.22 Å
   H: 0 to 1 O at 0.96 Å, 0 to 1 Si at 1.46 Å, 0 to 1 Mn at 1.57 Å, 0 to 2 Al at 1.56–1.73 Å
   O: 0 to 1 P at 1.50–1.60 Å, 0 to 2 Al at 1.71–2.02 Å, 0 to 1 O at 1.21–1.46 Å, 0 to 2 Ca at 2.24–3.12 Å, 0 to 1 Si at 1.62–1.65 Å, 0 to 1 Mn at 1.91–2.38 Å, 0 to 1 H at 0.96 Å

b) C2/m, 325.6 Å³ per formula unit, relative energy 0 meV/atom; a = 17.096 Å, b = 11.416 Å, c = 7.288 Å, β = 113.7 °
   Ca: 8 O at 2.42–2.88 Å
   Mn: 7 O at 2.10–2.35 Å
   Al: 6 O at 1.81–2.13 Å
   Si: 4 O at 1.62 Å
   P: 4 O at 1.51–1.59 Å
   H: 1 O at 0.96–0.99 Å
   O: 0 to 1 P at 1.51–1.59 Å, 0 to 2 Al at 1.81–2.13 Å, 0 to 1 Mn at 2.10–2.35 Å, 0 to 1 Si at 1.62 Å, 0 to 1 Ca at 2.42–2.88 Å, 0 to 1 H at 0.96–0.99 Å

* * *

Polymorphs of Na3CaAl3Si3CO15 (±17 kJ/mol)

1) P1, 333.9 Å³ per formula unit, relative energy 9.1 kJ/mol; a = 5.692 Å, b = 11.292 Å, c = 11.418 Å, α = 65.9 °, β = 86.0 °, γ = 85.9 °
   Na: 5 to 8 O at 2.18–3.05 Å
   Ca: 7 to 8 O at 2.29–2.94 Å
   Al: 4 O at 1.69–1.83 Å
   Si: 4 O at 1.57–1.68 Å
   C: 3 O at 1.26–1.33 Å
   O: 0 to 1 C at 1.26–1.33 Å, 0 to 1 Ca at 2.29–2.94 Å, 0 to 3 Na at 2.18–3.05 Å, 0 to 1 Si at 1.57–1.68 Å, 0 to 1 Al at 1.69–1.83 Å
2) P1, 343.1 Å³ per formula unit, relative energy 0.0 kJ/mol; a = 5.705 Å, b = 11.310 Å, c = 11.399 Å, α = 68.9 °, β = 89.8 °, γ = 89.6 °
   Na: 5 to 7 O at 2.23–2.88 Å
   Ca: 5 to 7 O at 2.23–2.79 Å
   Al: 4 O at 1.69–1.85 Å
   Si: 4 O at 1.57–1.70 Å
   C: 3 O at 1.27–1.30 Å
   O: 0 to 1 C at 1.27–1.30 Å, 0 to 2 Na at 2.23–2.88 Å, 0 to 1 Ca at 2.23–2.79 Å, 0 to 1 Si at 1.57–1.70 Å, 0 to 1 Al at 1.69–1.85 Å

* * *

Polymorphs of Ca2Al2H2SiO8 (±2 kcal/mol)

A) Aea2, 169.9 Å³ per formula unit, relative energy 0.6 kcal/mol
   Ca: 6 O at 2.29–2.49 Å
   Al: 4 O at 1.74–1.78 Å
   Si: 4 O at 1.63 Å
   H: 1 O at 0.96 Å
   O: 0 to 1 Si at 1.63 Å, 0 to 2 Al at 1.74–1.78 Å, 1 to 3 Ca at 2.29–2.49 Å, 0 to 1 H at 0.96 Å
B) I-42m, 169.9 Å³ per formula unit, relative energy 0.0 kcal/mol
   Ca: 6 O at 2.29–2.46 Å
   Al: 4 O at 1.74–1.77 Å
   Si: 4 O at 1.63 Å
   H: 1 O at 0.96 Å
   O: 0 to 2 Al at 1.74–1.77 Å, 1 to 3 Ca at 2.29–2.46 Å, 0 to 1 Si at 1.63 Å, 0 to 1 H at 0.96 Å

* * *

Polymorphs of CaAlF5 (±7 meV/atom)

1) P2_1/c, 89.3 Å³ per formula unit, relative energy 2 meV/atom
   Ca: 7 F at 2.20–2.54 Å
   Al: 6 F at 1.74–1.86 Å
   F: 1 Al at 1.81 Å, 2 Ca at 2.28–2.31 Å
   F: 2 Al at 1.86 Å, 1 Ca at 2.54 Å
   F: 1 Al at 1.74 Å, 1 Ca at 2.20 Å
   F: 1 Al at 1.74 Å, 1 Ca at 2.20 Å
   F: 1 Al at 1.83 Å, 2 Ca at 2.30–2.33 Å

2) C2/c, 90.5 Å³ per formula unit, relative energy 0 meV/atom
   Ca: 7 F at 2.20–2.50 Å
   Al: 6 F at 1.75–1.86 Å
   F: 1 Al at 1.75 Å, 1 Ca at 2.20 Å
   F: 2 Al at 1.86 Å, 1 Ca at 2.50 Å
   F: 1 Al at 1.80 Å, 2 Ca at 2.28–2.34 Å